## Relaxed crystal structure (computed, ±0.7 kcal/mol per atom)

La3NdMn4O12
Space group Pm (No. 6), 20 atoms in the conventional cell
Cell: a = 5.476 Å, b = 7.618 Å, c = 5.793 Å, β = 90.07 °
La ×1 at 0.0111 0.5000 0.0597; neighbours 10 O at 2.42–3.38 Å
La ×1 at 0.5106 0.0000 0.4420; neighbours 10 O at 2.42–3.37 Å
La ×1 at 0.9887 0.0000 0.9397; neighbours 10 O at 2.42–3.35 Å
Nd ×1 at 0.4887 0.5000 0.5655; neighbours 9 O at 2.36–3.20 Å
Mn ×2 at 0.9996 0.7480 0.5004; neighbours 6 O at 1.91–2.19 Å
Mn ×2 at 0.5007 0.2508 0.0000; neighbours 6 O at 1.91–2.21 Å
O ×1 at 0.5782 0.5000 0.9763; neighbours 2 Mn at 1.95 Å, 2 La at 2.42–3.14 Å, 1 Nd at 2.43 Å
O ×1 at 0.9112 0.5000 0.4843; neighbours 2 Mn at 1.95 Å, 2 Nd at 2.36–3.20 Å, 2 La at 2.52–3.38 Å
O ×1 at 0.4223 0.0000 0.0169; neighbours 2 Mn at 1.96 Å, 4 La at 2.42–3.37 Å
O ×1 at 0.0755 0.0000 0.5126; neighbours 2 Mn at 1.97 Å, 4 La at 2.42–3.35 Å
O ×2 at 0.2219 0.7087 0.8090; neighbours 2 Mn at 1.91–2.18 Å, 2 La at 2.44–2.67 Å, 1 Nd at 2.58 Å
O ×2 at 0.2839 0.2963 0.3165; neighbours 2 Mn at 1.92–2.21 Å, 1 Nd at 2.40 Å, 2 La at 2.62–2.68 Å
O ×2 at 0.7819 0.2105 0.1872; neighbours 2 Mn at 1.91–2.19 Å, 3 La at 2.43–2.64 Å
O ×2 at 0.7190 0.7884 0.6883; neighbours 2 Mn at 1.91–2.19 Å, 2 La at 2.44–2.63 Å, 1 Nd at 2.63 Å
Volume 241.6 Å³ per formula unit, formation energy -1384 kcal/mol